# Crystal structures (computed, ±0.07 eV/atom)

### LiV3OF11
Space group P1 (No. 1), 32 atoms in the conventional cell
Cell: a = 4.830 Å, b = 5.393 Å, c = 14.431 Å, α = 97.06 °, β = 90.72 °, γ = 90.11 °
Li ×1 at 0.0669 0.6881 0.8284
Li ×1 at 0.5091 0.1575 0.8394
V ×1 at 0.5560 0.8524 0.6612
V ×1 at 0.9910 0.0286 0.0019
V ×1 at 0.0033 0.6665 0.3327
V ×1 at 0.5024 0.5282 0.0129
V ×1 at 0.0296 0.3196 0.6553
V ×1 at 0.5034 0.1658 0.3315
O ×1 at 0.8645 0.9899 0.8948
O ×1 at 0.7338 0.1097 0.7013
F ×1 at 0.8096 0.9728 0.3695
F ×1 at 0.6962 0.8204 0.0465
F ×1 at 0.3072 0.8595 0.2952
F ×1 at 0.8579 0.6534 0.2227
F ×1 at 0.6683 0.7804 0.5463
F ×1 at 0.1479 0.6778 0.4425
F ×1 at 0.3631 0.8523 0.7783
F ×1 at 0.3402 0.5129 0.1146
F ×1 at 0.8312 0.6185 0.7058
F ×1 at 0.7014 0.4717 0.3696
F ×1 at 0.8069 0.3377 0.0477
F ×1 at 0.2094 0.7031 0.9594
F ×1 at 0.3221 0.5228 0.6297
F ×1 at 0.1985 0.3608 0.2950
F ×1 at 0.6511 0.4888 0.8963
F ×1 at 0.8649 0.3116 0.5514
F ×1 at 0.6442 0.1565 0.2226
F ×1 at 0.1696 0.3435 0.7753
F ×1 at 0.3699 0.1807 0.4423
F ×1 at 0.1780 0.0066 0.1091
F ×1 at 0.3169 0.2193 0.9618
F ×1 at 0.2340 0.0298 0.6203
Volume 186.5 Å³ per formula unit, formation energy -2.879 eV/atom

### Er2FeVO6
Space group P2_1/c (No. 14), 20 atoms in the conventional cell
Cell: a = 5.225 Å, b = 5.609 Å, c = 9.155 Å, β = 124.67 °
Er ×4 at 0.2294 0.9270 0.7502
V ×2 at 0.0000 0.5000 0.5000
Fe ×2 at 0.5000 0.5000 0.0000
O ×4 at 0.3645 0.5431 0.7477
O ×4 at 0.1302 0.6916 0.9398
O ×4 at 0.2504 0.3082 0.4420
Volume 110.3 Å³ per formula unit, formation energy -3.083 eV/atom

### ThUB8
Space group Cmmm (No. 65), 40 atoms in the conventional cell
Cell: a = 10.029 Å, b = 10.195 Å, c = 4.047 Å
Th ×4 at 0.3133 0.0000 0.5000
U ×4 at 0.0000 0.8142 0.5000
B ×8 at 0.2500 0.7500 0.2994
B ×8 at 0.8591 0.3169 0.0000
B ×8 at 0.8209 0.8563 0.0000
B ×4 at 0.0881 0.0000 0.0000
B ×4 at 0.0000 0.5887 0.0000
Volume 103.4 Å³ per formula unit, formation energy -0.592 eV/atom

### MgFe3P3O12
Space group P1 (No. 1), 19 atoms in the conventional cell
Cell: a = 5.095 Å, b = 5.415 Å, c = 10.238 Å, α = 82.67 °, β = 83.36 °, γ = 63.61 °
Mg ×1 at 0.9382 0.0074 0.0494
Fe ×1 at 0.0433 0.5046 0.9292
Fe ×1 at 0.4742 0.9469 0.3386
Fe ×1 at 0.5151 0.5789 0.6516
P ×1 at 0.0277 0.4708 0.5219
P ×1 at 0.4955 0.0405 0.8466
P ×1 at 0.4945 0.4774 0.1380
O ×1 at 0.2772 0.0646 0.9652
O ×1 at 0.2181 0.6108 0.5474
O ×1 at 0.6063 0.1695 0.1933
O ×1 at 0.7200 0.6997 0.4836
O ×1 at 0.4766 0.8744 0.7437
O ×1 at 0.7124 0.4385 0.0148
O ×1 at 0.9302 0.3417 0.6518
O ×1 at 0.5084 0.6618 0.2315
O ×1 at 0.8076 0.9189 0.8926
O ×1 at 0.4013 0.3505 0.7949
O ×1 at 0.1799 0.6005 0.0918
O ×1 at 0.1734 0.2676 0.4195
Volume 250.4 Å³ per formula unit, formation energy -2.295 eV/atom

* * *

# Crystal structures (±5 kJ/mol per atom)

Li2Mn2Si3O10
Space group Cc (No. 9), 68 atoms in the conventional cell
Cell: a = 9.413 Å, b = 5.412 Å, c = 16.018 Å, β = 93.36 °
Li ×4 at 0.3268 0.8904 0.7819; neighbours 4 O at 2.04–2.16 Å
Li ×4 at 0.2384 0.6023 0.5494; neighbours 4 O at 1.87–2.20 Å
Mn ×4 at 0.0863 0.1010 0.5745; neighbours 5 O at 1.82–2.09 Å
Mn ×4 at 0.4111 0.6145 0.9225; neighbours 5 O at 1.86–2.01 Å
Si ×4 at 0.4993 0.3845 0.7501; neighbours 4 O at 1.59–1.65 Å
Si ×4 at 0.4164 0.0895 0.5999; neighbours 4 O at 1.60–1.66 Å
Si ×4 at 0.0879 0.6177 0.8996; neighbours 4 O at 1.59–1.65 Å
O ×4 at 0.0785 0.0544 0.6867; neighbours 1 Si at 1.59 Å, 1 Mn at 1.82 Å
O ×4 at 0.4063 0.1676 0.6995; neighbours 2 Si at 1.65 Å, 1 Li at 2.16 Å
O ×4 at 0.4464 0.9515 0.8905; neighbours 1 Si at 1.61 Å, 1 Mn at 1.93 Å, 1 Li at 2.04 Å
O ×4 at 0.4216 0.3513 0.5463; neighbours 1 Si at 1.66 Å, 2 Mn at 1.99–2.09 Å, 1 Li at 2.20 Å
O ×4 at 0.0618 0.8656 0.9564; neighbours 1 Si at 1.65 Å, 2 Mn at 1.90–2.01 Å
O ×4 at 0.2756 0.9352 0.5739; neighbours 1 Si at 1.60 Å, 1 Li at 1.87 Å, 1 Mn at 2.00 Å
O ×4 at 0.1218 0.7434 0.8089; neighbours 2 Si at 1.64–1.65 Å, 1 Li at 2.15 Å
O ×4 at 0.0644 0.4510 0.5857; neighbours 1 Si at 1.61 Å, 1 Mn at 1.91 Å, 1 Li at 1.95 Å
O ×4 at 0.2259 0.4734 0.9355; neighbours 1 Si at 1.59 Å, 1 Li at 1.87 Å, 1 Mn at 1.93 Å
O ×4 at 0.4003 0.5428 0.8085; neighbours 1 Si at 1.61 Å, 1 Mn at 1.86 Å, 1 Li at 2.04 Å
Volume 203.6 Å³ per formula unit, formation energy -4358 kJ/mol

W7N6
Space group P3m1 (No. 156), 26 atoms in the conventional cell
Cell: a = 2.862 Å, c = 40.875 Å
W ×1 at 0.3333 0.6667 0.2231; neighbours 6 N at 2.00–2.21 Å, 7 W at 2.86 Å
W ×1 at 0.3333 0.6667 0.5688; neighbours 6 N at 2.07–2.15 Å, 7 W at 2.83–2.86 Å
W ×1 at 0.3333 0.6667 0.9128; neighbours 6 N at 2.07–2.16 Å, 7 W at 2.82–2.86 Å
W ×1 at 0.0000 0.0000 0.1077; neighbours 6 N at 2.00–2.22 Å, 7 W at 2.86 Å
W ×1 at 0.0000 0.0000 0.4176; neighbours 6 N at 2.15–2.17 Å, 8 W at 2.84–2.88 Å
W ×1 at 0.0000 0.0000 0.7615; neighbours 6 N at 2.14–2.17 Å, 8 W at 2.84–2.88 Å
W ×1 at 0.0000 0.0000 0.4879; neighbours 4 N at 2.06–2.21 Å, 7 W at 2.86 Å
W ×1 at 0.0000 0.0000 0.8318; neighbours 4 N at 2.06–2.21 Å, 7 W at 2.86 Å
W ×1 at 0.0000 0.0000 0.0374; neighbours 3 N at 2.16 Å, 10 W at 2.81–2.87 Å
W ×1 at 0.0000 0.0000 0.3481; neighbours 3 N at 2.21 Å, 10 W at 2.78–2.86 Å
W ×1 at 0.0000 0.0000 0.6919; neighbours 3 N at 2.21 Å, 10 W at 2.75–2.86 Å
W ×1 at 0.3333 0.6667 0.2933; neighbours 3 N at 2.17 Å, 10 W at 2.78–2.87 Å
W ×1 at 0.3333 0.6667 0.6380; neighbours 3 N at 2.20 Å, 10 W at 2.75–2.86 Å
W ×1 at 0.3333 0.6667 0.9819; neighbours 3 N at 2.19 Å, 10 W at 2.81–2.86 Å
N ×1 at 0.3333 0.6667 0.1353; neighbours 3 W at 2.00 Å
N ×1 at 0.3333 0.6667 0.4521; neighbours 6 W at 2.17–2.21 Å
N ×1 at 0.3333 0.6667 0.7960; neighbours 6 W at 2.17–2.21 Å
N ×1 at 0.0000 0.0000 0.1955; neighbours 3 W at 2.00 Å
N ×1 at 0.0000 0.0000 0.5383; neighbours 4 W at 2.06 Å
N ×1 at 0.0000 0.0000 0.8823; neighbours 4 W at 2.06 Å
N ×1 at 0.0000 0.0000 0.2590; neighbours 6 W at 2.17–2.21 Å
N ×1 at 0.0000 0.0000 0.6025; neighbours 6 W at 2.15–2.20 Å
N ×1 at 0.0000 0.0000 0.9468; neighbours 6 W at 2.16–2.19 Å
N ×1 at 0.3333 0.6667 0.0716; neighbours 6 W at 2.16–2.22 Å
N ×1 at 0.3333 0.6667 0.3839; neighbours 6 W at 2.15–2.21 Å
N ×1 at 0.3333 0.6667 0.7280; neighbours 6 W at 2.14–2.21 Å
Volume 144.9 Å³ per formula unit, formation energy -200 kJ/mol